## Mixtures of solids and their lowest-energy products at 0 K (computed, machine-learned potential)

BeO + Eu2O3: no products of lower energy found
2 RuF3 + 6 Hg -> 2 Ru + 3 Hg2F2   -46 ± 6 kcal/mol
Yb2O3 + Ag: no products of lower energy found
PBr3 + Nd -> P + NdBr3   -163 ± 2 kcal/mol
Si3N4 + GdN: no products of lower energy found
YF3 + GeF4: no products of lower energy found


## BeO polymorphs (±1.3 kJ/mol)

1) P1, 15.5 Å³ per formula unit, energy above the lowest 55.0 kJ/mol
   Be: 3 to 4 O at 1.47–2.00 Å
   O: 3 to 4 Be at 1.47–2.00 Å

2) P1, 15.6 Å³ per formula unit, energy above the lowest 56.4 kJ/mol
   Be: 3 to 4 O at 1.48–1.87 Å
   O: 3 to 4 Be at 1.48–1.87 Å

3) P1, 16.1 Å³ per formula unit, energy above the lowest 63.6 kJ/mol
   Be: 3 to 4 O at 1.46–1.92 Å
   O: 3 to 4 Be at 1.46–1.92 Å

4) P4_2/mnm, 14.1 Å³ per formula unit, energy above the lowest 3.6 kJ/mol
   Be: 4 O at 1.61–1.66 Å
   O: 4 Be at 1.61–1.66 Å

5) P6_3mc, 13.6 Å³ per formula unit, energy above the lowest 0.0 kJ/mol
   Be: 4 O at 1.64 Å
   O: 4 Be at 1.64 Å

6) Fm-3m, 11.7 Å³ per formula unit, energy above the lowest 96.2 kJ/mol
   Be: 6 O at 1.80 Å
   O: 6 Be at 1.80 Å

7) P1, 16.5 Å³ per formula unit, energy above the lowest 62.4 kJ/mol
   Be: 3 to 4 O at 1.47–1.90 Å
   O: 3 to 4 Be at 1.47–1.90 Å

8) F-43m, 13.6 Å³ per formula unit, energy above the lowest 1.5 kJ/mol
   Be: 4 O at 1.64 Å
   O: 4 Be at 1.64 Å


## Median bond lengths in relaxed crystals

| bond | neighbours | average length, median (Å) | average length, middle 80% (Å) | crystals | example |
| --- | --- | --- | --- | --- | --- |
| Be(II)–O | 4 | 1.63 | 1.61–1.67 | 74 | Be2P2O7 |
| Mg(II)–O | 4 | 1.95 | 1.92–2.03 | 123 | MgAl2O4 |
| Ca(II)–O | 4 | 2.28 | 2.17–2.31 | 6 | CaGd2O4 |
| Sr(II)–O | 4 | 2.41 | 2.37–2.48 | 5 | Cs2Sr2O3 |
| Ba(II)–O | 4 | 2.56 | 2.48–2.58 | 7 | Na6BaO4 |


## Solid-state reactions, energies at 0 K

BeO + MgF2 ⟶ BeF2 + MgO   99 ± 8 kJ/mol
2 ZnCl2 + ZrO2 ⟶ 2 ZnO + ZrCl4   247 ± 14 kJ/mol
GaI3 + YF3 ⟶ GaF3 + YI3   193 ± 6 kJ/mol


## Mixtures of solids and their lowest-energy products at 0 K

BeO + Pd: no products of lower energy found
Cs2O + Ho2O3 → 2 CsHoO2   -70 ± 13 kJ/mol
RuF4 + IrF3: no products of lower energy found


## BeO2 polymorphs (±0.5 kcal/mol)

1) P1, 32.7 Å³ per formula unit, relative energy 0.0 kcal/mol; a = 2.702 Å, b = 4.706 Å, c = 10.357 Å, α = 91.2 °, β = 94.6 °, γ = 93.5 °
   Be: 3 to 4 O at 1.52–1.73 Å
   O: 0 to 3 Be at 1.52–1.73 Å, 0 to 2 O at 1.21–1.47 Å

2) P-4, 31.7 Å³ per formula unit, relative energy 16.9 kcal/mol; a = 3.657 Å, c = 9.482 Å
   Be: 4 O at 1.56–1.63 Å
   O: 1 O at 1.51 Å, 2 Be at 1.56–1.63 Å

3) Pc, 31.4 Å³ per formula unit, relative energy 14.0 kcal/mol; a = 10.336 Å, b = 4.402 Å, c = 8.340 Å, β = 96.0 °
   Be: 4 O at 1.56–1.77 Å
   O: 1 O at 1.45–1.58 Å, 2 Be at 1.56–1.77 Å


## Median bond lengths in relaxed crystals

| bond | neighbours | average length, median (Å) | average length, middle 80% (Å) | crystals | example |
| --- | --- | --- | --- | --- | --- |
| Be–O | 4 | 1.63 | 1.61–1.65 | 320 | Be2Nd2SiO7 |
| Mg–O | 4 | 1.98 | 1.94–2.08 | 1199 | K2Mg3Zn2Si12O30 |
| Ca–O | 4 | 2.34 | 2.25–2.40 | 46 | CaNb2P2O10 |
| Sr–O | 4 | 2.43 | 2.40–2.51 | 17 | SrMg6YO8 |
| Ba–O | 4 | 2.57 | 2.52–2.83 | 16 | Ba2U2O3 |


## Relaxed crystal structures (±1.2 kcal/mol per atom)

Be2OsZn
Space group Fm-3m (No. 225), 16 atoms in the conventional cell
Cell: a = 5.561 Å
Be ×8; neighbours 4 Os at 2.41 Å, 4 Zn at 2.41 Å
Zn ×4; neighbours 8 Be at 2.41 Å, 6 Os at 2.78 Å
Os ×4; neighbours 8 Be at 2.41 Å, 6 Zn at 2.78 Å
Volume 43.0 Å³ per formula unit, formation energy 3 kcal/mol
Same arrangement of atoms: YTmHg2, Be2IrCu, SrLaAg2, LiYHg2

MoW3Te6S2
Space group P3m1 (No. 156), 12 atoms in the conventional cell
Cell: a = 3.416 Å, c = 37.102 Å
Te ×1; neighbours 3 W at 2.70 Å
Te ×1; neighbours 3 W at 2.70 Å
Te ×1; neighbours 3 W at 2.70 Å
Te ×1; neighbours 3 W at 2.70 Å
Te ×1; neighbours 3 W at 2.70 Å
Te ×1; neighbours 3 W at 2.70 Å
Mo ×1; neighbours 6 S at 2.47 Å
W ×1; neighbours 6 Te at 2.70 Å, 6 W at 3.42 Å
W ×1; neighbours 6 Te at 2.70 Å, 6 W at 3.42 Å
W ×1; neighbours 6 Te at 2.70 Å, 6 W at 3.42 Å
S ×1; neighbours 3 Mo at 2.47 Å
S ×1; neighbours 3 Mo at 2.47 Å
Volume 374.8 Å³ per formula unit, formation energy -72 kcal/mol

K15Cr7N19
Space group P-1 (No. 2), 82 atoms in the conventional cell
Cell: a = 6.583 Å, b = 11.919 Å, c = 18.513 Å, α = 90.03 °, β = 94.43 °, γ = 99.08 °
K ×2; neighbours 8 N at 2.70–3.53 Å
K ×2; neighbours 6 N at 2.71–3.04 Å
K ×2; neighbours 6 N at 2.69–3.40 Å
K ×2; neighbours 7 N at 2.63–3.30 Å
K ×2; neighbours 6 N at 2.68–3.57 Å
K ×2; neighbours 6 N at 2.76–3.33 Å
K ×2; neighbours 6 N at 2.66–2.96 Å
K ×2; neighbours 5 N at 2.64–3.07 Å
K ×2; neighbours 7 N at 2.82–3.39 Å
K ×2; neighbours 7 N at 2.74–3.31 Å
K ×2; neighbours 7 N at 2.59–3.54 Å
K ×2; neighbours 7 N at 2.75–3.34 Å
K ×2; neighbours 7 N at 2.62–3.56 Å
K ×2; neighbours 6 N at 2.53–3.42 Å
K ×1; neighbours 8 N at 2.80–3.49 Å
K ×1; neighbours 6 N at 2.79–3.06 Å
Cr ×2; neighbours 4 N at 1.64–1.83 Å
Cr ×2; neighbours 4 N at 1.65–1.87 Å
Cr ×2; neighbours 4 N at 1.65–1.87 Å
Cr ×2; neighbours 4 N at 1.66–1.86 Å
Cr ×2; neighbours 4 N at 1.64–1.88 Å
Cr ×2; neighbours 4 N at 1.67–1.90 Å
Cr ×2; neighbours 4 N at 1.68–1.88 Å
N ×2; neighbours 1 Cr at 1.64 Å, 5 K at 2.64–2.89 Å
N ×2; neighbours 2 Cr at 1.76–1.86 Å, 5 K at 2.81–3.53 Å
N ×2; neighbours 1 Cr at 1.67 Å, 5 K at 2.70–3.02 Å
N ×2; neighbours 2 Cr at 1.82 Å, 4 K at 2.66–3.22 Å
N ×2; neighbours 2 Cr at 1.76–1.88 Å, 5 K at 2.74–3.54 Å
N ×2; neighbours 1 Cr at 1.65 Å, 6 K at 2.62–3.49 Å
N ×2; neighbours 1 Cr at 1.69 Å, 6 K at 2.71–3.30 Å
N ×2; neighbours 2 Cr at 1.76–1.84 Å, 5 K at 2.71–3.30 Å
N ×2; neighbours 1 Cr at 1.68 Å, 7 K at 2.78–3.40 Å
N ×2; neighbours 1 Cr at 1.66 Å, 5 K at 2.63–2.94 Å
N ×2; neighbours 2 Cr at 1.73–1.90 Å, 6 K at 2.84–3.56 Å
N ×2; neighbours 1 Cr at 1.64 Å, 4 K at 2.53–3.04 Å
N ×2; neighbours 2 Cr at 1.83 Å, 4 K at 2.74–3.24 Å
N ×2; neighbours 2 Cr at 1.75–1.88 Å, 5 K at 2.66–3.26 Å
N ×2; neighbours 1 Cr at 1.69 Å, 5 K at 2.84–3.08 Å
N ×2; neighbours 2 Cr at 1.75–1.87 Å, 5 K at 2.70–3.42 Å
N ×2; neighbours 2 Cr at 1.75–1.87 Å, 5 K at 2.91–3.31 Å
N ×2; neighbours 1 Cr at 1.65 Å, 6 K at 2.63–3.33 Å
N ×2; neighbours 1 Cr at 1.69 Å, 5 K at 2.70–3.57 Å
Volume 715.0 Å³ per formula unit, formation energy -268 kcal/mol

Li17V16O32
Space group I-42m (No. 121), 130 atoms in the conventional cell
Cell: a = 8.285 Å, c = 16.568 Å
Li ×16; neighbours 6 O at 2.08–2.16 Å
Li ×8; neighbours 6 O at 2.08–2.16 Å
Li ×8; neighbours 6 O at 1.91–2.42 Å
Li ×2; neighbours 4 O at 1.86 Å
V ×8; neighbours 6 O at 2.02 Å
V ×8; neighbours 6 O at 2.01 Å
V ×16; neighbours 6 O at 2.01–2.03 Å
O ×16; neighbours 3 V at 2.02 Å, 3 Li at 2.08–2.11 Å
O ×8; neighbours 4 Li at 1.86–2.42 Å, 3 V at 2.03 Å
O ×8; neighbours 3 V at 2.02 Å, 3 Li at 2.08–2.11 Å
O ×16; neighbours 3 Li at 1.91–2.16 Å, 3 V at 2.01–2.03 Å
O ×8; neighbours 3 Li at 1.91–2.16 Å, 3 V at 2.01–2.03 Å
O ×8; neighbours 3 V at 2.02 Å, 3 Li at 2.13 Å
Volume 568.6 Å³ per formula unit, formation energy -3726 kcal/mol